# Crystal structures (calculated, ±0.05 eV per atom)

ZnW2P2O9
Space group P1 (No. 1), 56 atoms in the conventional cell
Cell: a = 6.340 Å, b = 7.319 Å, c = 14.002 Å, α = 89.46 °, β = 88.85 °, γ = 89.31 °
Zn ×1 at 0.7716 0.3280 0.7897
Zn ×1 at 0.7133 0.0678 0.3010
Zn ×1 at 0.2560 0.8333 0.7273
Zn ×1 at 0.2016 0.5819 0.2023
P ×1 at 0.2919 0.8651 0.9312
P ×1 at 0.7980 0.1237 0.0728
P ×1 at 0.7388 0.3859 0.5746
P ×1 at 0.2550 0.6354 0.4239
P ×1 at 0.7438 0.8929 0.6918
P ×1 at 0.7245 0.6369 0.1884
P ×1 at 0.2499 0.3880 0.8101
P ×1 at 0.2452 0.1389 0.3041
W ×1 at 0.8085 0.7965 0.8951
W ×1 at 0.3192 0.1899 0.1120
W ×1 at 0.2425 0.2893 0.5956
W ×1 at 0.7752 0.6664 0.3779
W ×1 at 0.4889 0.4637 0.0073
W ×1 at 0.4431 0.0293 0.5184
W ×1 at 0.0006 0.0258 0.5006
W ×1 at 0.9455 0.5297 0.9852
O ×1 at 0.0287 0.1306 0.3566
O ×1 at 0.5181 0.8800 0.6505
O ×1 at 0.9222 0.6485 0.1223
O ×1 at 0.4224 0.3351 0.8807
O ×1 at 0.8856 0.8661 0.6046
O ×1 at 0.4306 0.1329 0.3745
O ×1 at 0.0362 0.3674 0.8666
O ×1 at 0.5121 0.6264 0.1370
O ×1 at 0.2323 0.8155 0.4807
O ×1 at 0.7249 0.1926 0.5278
O ×1 at 0.7587 0.2901 0.0047
O ×1 at 0.2524 0.6720 0.9737
O ×1 at 0.7006 0.5392 0.8961
O ×1 at 0.2031 0.4260 0.0706
O ×1 at 0.1938 0.0256 0.6119
O ×1 at 0.7256 0.9243 0.4359
O ×1 at 0.8023 0.7284 0.7553
O ×1 at 0.2697 0.3191 0.2453
O ×1 at 0.2619 0.2358 0.7365
O ×1 at 0.7310 0.8112 0.2501
O ×1 at 0.4647 0.6278 0.3742
O ×1 at 0.9068 0.3709 0.6527
O ×1 at 0.6264 0.1258 0.1533
O ×1 at 0.1063 0.8995 0.8608
O ×1 at 0.5200 0.4214 0.6184
O ×1 at 0.0976 0.6465 0.3403
O ×1 at 0.4903 0.8593 0.8693
O ×1 at 0.0006 0.1433 0.1239
O ×1 at 0.7809 0.9580 0.0108
O ×1 at 0.2642 0.5734 0.7626
O ×1 at 0.2789 0.9893 0.2304
O ×1 at 0.7666 0.0638 0.7519
O ×1 at 0.7989 0.5272 0.5023
O ×1 at 0.2132 0.4768 0.4901
O ×1 at 0.3000 0.0016 0.0089
O ×1 at 0.7596 0.4798 0.2597
Volume 162.4 Å³ per formula unit, formation energy -27.21 eV per formula unit

GdCrO3
Space group Pm-3m (No. 221), 5 atoms in the conventional cell
Cell: a = 3.794 Å
Gd ×1 at 0.5000 0.5000 0.5000
Cr ×1 at 0.0000 0.0000 0.0000
O ×3 at 0.5000 0.0000 0.0000
Volume 54.6 Å³ per formula unit, formation energy -14.84 eV per formula unit
Same arrangement of atoms: CsMgF3, SrAuO3, HgRuO3, KTmO3

RbIrN2
Space group Pbca (No. 61), 64 atoms in the conventional cell
Cell: a = 5.693 Å, b = 11.516 Å, c = 16.959 Å
Rb ×8 at 0.7487 0.5099 0.4377
Rb ×8 at 0.8410 0.7563 0.3124
Ir ×8 at 0.2511 0.5042 0.3113
Ir ×8 at 0.3325 0.7583 0.4348
N ×8 at 0.6363 0.7703 0.4760
N ×8 at 0.2027 0.9020 0.3974
N ×8 at 0.3220 0.6542 0.3482
N ×8 at 0.0663 0.9723 0.2200
Volume 69.5 Å³ per formula unit, formation energy 2.22 eV per formula unit

CaGaBiB2O7
Space group Cmm2 (No. 35), 48 atoms in the conventional cell
Cell: a = 10.428 Å, b = 10.448 Å, c = 4.775 Å
Ca ×4 at 0.0000 0.6625 0.5077
Ga ×4 at 0.2500 0.2500 0.0030
Bi ×4 at 0.3324 0.5000 0.5011
B ×4 at 0.0000 0.8647 0.9467
B ×4 at 0.8683 0.5000 0.0604
O ×2 at 0.0000 0.0000 0.8509
O ×2 at 0.0000 0.5000 0.1605
O ×4 at 0.0000 0.8498 0.2390
O ×4 at 0.8544 0.5000 0.7624
O ×8 at 0.1927 0.3860 0.2107
O ×8 at 0.8850 0.1929 0.7935
Volume 130.1 Å³ per formula unit, formation energy -30.03 eV per formula unit

YHoAg2
Space group Fm-3m (No. 225), 16 atoms in the conventional cell
Cell: a = 7.183 Å
Y ×4 at 0.0000 0.0000 0.0000
Ho ×4 at 0.0000 0.5000 0.0000
Ag ×8 at 0.7500 0.2500 0.2500
Volume 92.6 Å³ per formula unit, formation energy -1.17 eV per formula unit
Same arrangement of atoms: BeVOs2, V2ReOs, V2CrRu, FeCo2Al

Pt3Sn2Sb4
Space group Pm (No. 6), 18 atoms in the conventional cell
Cell: a = 8.386 Å, b = 3.896 Å, c = 12.711 Å, β = 97.65 °
Sn ×1 at 0.3272 0.5000 0.8080
Sn ×1 at 0.9941 0.5000 0.1439
Sn ×1 at 0.6634 0.5000 0.4781
Sn ×1 at 0.6718 0.5000 0.1894
Sb ×1 at 0.3438 0.5000 0.5230
Sb ×1 at 0.0097 0.5000 0.8574
Sb ×1 at 0.3118 0.0000 0.0536
Sb ×1 at 0.9788 0.0000 0.3855
Sb ×1 at 0.6452 0.0000 0.7215
Sb ×1 at 0.6847 0.0000 0.9484
Sb ×1 at 0.3547 0.0000 0.2794
Sb ×1 at 0.0186 0.0000 0.6126
Pt ×1 at 0.8330 0.5000 0.6692
Pt ×1 at 0.4969 0.5000 0.9991
Pt ×1 at 0.1682 0.5000 0.3345
Pt ×1 at 0.3321 0.0000 0.6638
Pt ×1 at 0.9993 0.0000 0.9987
Pt ×1 at 0.6666 0.0000 0.3339
Volume 205.8 Å³ per formula unit, formation energy -4.39 eV per formula unit

---

# Crystal structures (±5 kJ/mol per atom)

### RbKMnF6
Space group F-43m (No. 216), 36 atoms in the conventional cell
Cell: a = 8.244 Å
K ×4 at 0.7500 0.7500 0.2500; neighbours 12 F at 2.93 Å
Rb ×4 at 0.7500 0.7500 0.7500; neighbours 12 F at 2.93 Å
Mn ×4 at 0.0000 0.0000 0.0000; neighbours 6 F at 1.80 Å
F ×24 at 0.0000 0.5000 0.2814; neighbours 1 Mn at 1.80 Å, 2 Rb at 2.93 Å, 2 K at 2.93 Å
Volume 140.1 Å³ per formula unit, formation energy -2472 kJ/mol
Same arrangement of atoms: NaCaIrH6

### CaEu2WO6
Space group Fm-3m (No. 225), 40 atoms in the conventional cell
Cell: a = 8.217 Å
Ca ×4 at 0.0000 0.0000 0.0000; neighbours 6 O at 2.20 Å
Eu ×8 at 0.7500 0.7500 0.7500; neighbours 12 O at 2.91 Å
W ×4 at 0.0000 0.5000 0.0000; neighbours 6 O at 1.91 Å
O ×24 at 0.7319 0.0000 0.0000; neighbours 1 W at 1.91 Å, 1 Ca at 2.20 Å, 4 Eu at 2.91 Å
Volume 138.7 Å³ per formula unit, formation energy -2880 kJ/mol
Same arrangement of atoms: Rb2CuSbBr6, Rb2CuPrI6, Rb2TlPdF6, RbK2LuCl6

### MgVN2
Space group Pna2_1 (No. 33), 16 atoms in the conventional cell
Cell: a = 5.707 Å, b = 6.633 Å, c = 4.995 Å
Mg ×4 at 0.0873 0.8779 0.9878; neighbours 4 N at 2.06–2.13 Å
V ×4 at 0.0766 0.3747 0.9975; neighbours 4 N at 1.87–1.89 Å
N ×4 at 0.0659 0.3902 0.3714; neighbours 2 V at 1.87 Å, 2 Mg at 2.06 Å
N ×4 at 0.1020 0.8577 0.4134; neighbours 2 V at 1.89 Å, 2 Mg at 2.09–2.13 Å
Volume 47.3 Å³ per formula unit, formation energy -334 kJ/mol

### NaIn2Hf2P3S3O24
Space group P1 (No. 1), 105 atoms in the conventional cell
Cell: a = 8.655 Å, b = 8.667 Å, c = 22.916 Å, α = 89.86 °, β = 89.64 °, γ = 60.13 °
Na: neighbours 5 to 7 O at 2.32–3.03 Å
Hf: neighbours 6 O at 1.95–2.17 Å
In: neighbours 6 O at 2.02–2.25 Å
P: neighbours 4 O at 1.50–1.56 Å
S: neighbours 4 O at 1.45–1.49 Å
O: neighbours 0 to 1 P at 1.50–1.56 Å, 0 to 1 Hf at 1.95–2.17 Å, 0 to 1 S at 1.45–1.49 Å, 0 to 1 In at 2.02–2.25 Å, 0 to 1 Na at 2.32–3.03 Å
Volume 496.8 Å³ per formula unit, formation energy -8058 kJ/mol

### NbCo2Ga
Space group Fm-3m (No. 225), 16 atoms in the conventional cell
Cell: a = 5.934 Å
Nb ×4 at 0.5000 0.5000 0.0000; neighbours 8 Co at 2.57 Å, 6 Ga at 2.97 Å
Ga ×4 at 0.0000 0.5000 0.0000; neighbours 8 Co at 2.57 Å, 6 Nb at 2.97 Å
Co ×8 at 0.2500 0.2500 0.7500; neighbours 4 Ga at 2.57 Å, 4 Nb at 2.57 Å, 6 Co at 2.97 Å
Volume 52.2 Å³ per formula unit, formation energy -150 kJ/mol
Same arrangement of atoms: TaMnRe2, MnTc2As, YbTbPd2, Hf2FeRh

### ScPO6
Space group P2_1/c (No. 14), 32 atoms in the conventional cell
Cell: a = 5.668 Å, b = 9.602 Å, c = 11.223 Å, β = 118.37 °
Sc ×4 at 0.3035 0.6817 0.8250; neighbours 5 O at 1.94–2.88 Å
P ×4 at 0.3415 0.3221 0.8266; neighbours 4 O at 1.53 Å
O ×4 at 0.2087 0.9991 0.9560; neighbours 1 O at 1.20 Å
O ×4 at 0.2808 0.9744 0.8731; neighbours 1 O at 1.20 Å, 1 Sc at 2.88 Å
O ×4 at 0.4906 0.2914 0.9784; neighbours 1 P at 1.53 Å, 1 Sc at 1.96 Å
O ×4 at 0.3034 0.4793 0.8041; neighbours 1 P at 1.53 Å, 1 Sc at 1.96 Å
O ×4 at 0.5063 0.2671 0.7618; neighbours 1 P at 1.53 Å, 1 Sc at 1.94 Å
O ×4 at 0.0688 0.2497 0.7620; neighbours 1 P at 1.53 Å, 1 Sc at 1.97 Å
Volume 134.4 Å³ per formula unit, formation energy -1808 kJ/mol

### AgO
Space group P2_1/c (No. 14), 8 atoms in the conventional cell
Cell: a = 5.897 Å, b = 3.452 Å, c = 5.479 Å, β = 108.41 °
Ag ×2 at 0.0000 0.5000 0.0000; neighbours 4 O at 2.14–2.74 Å
Ag ×2 at 0.5000 0.5000 0.5000; neighbours 4 O at 2.01 Å
O ×4 at 0.7014 0.1605 0.7826; neighbours 4 Ag at 2.01–2.74 Å
Volume 26.5 Å³ per formula unit, formation energy -12 kJ/mol

### Li2V2F7
Space group P-1 (No. 2), 22 atoms in the conventional cell
Cell: a = 5.924 Å, b = 6.532 Å, c = 7.750 Å, α = 103.26 °, β = 109.64 °, γ = 104.35 °
Li ×2 at 0.8213 0.9450 0.1423; neighbours 4 F at 1.80–2.12 Å
Li ×2 at 0.2444 0.6397 0.9542; neighbours 4 F at 1.80–1.98 Å
V ×2 at 0.2474 0.7886 0.4218; neighbours 6 F at 1.83–2.04 Å
V ×2 at 0.6463 0.6478 0.7243; neighbours 6 F at 1.99–2.14 Å
F ×2 at 0.1770 0.9169 0.6236; neighbours 1 V at 1.83 Å, 1 Li at 1.83 Å
F ×2 at 0.0211 0.7954 0.9056; neighbours 2 Li at 1.85–1.90 Å, 1 V at 2.01 Å
F ×2 at 0.6253 0.9089 0.6089; neighbours 3 V at 2.03–2.11 Å
F ×2 at 0.3547 0.6502 0.2241; neighbours 1 Li at 1.95 Å, 2 V at 1.97–2.07 Å
F ×2 at 0.5327 0.7653 0.9292; neighbours 2 Li at 1.80 Å, 1 V at 1.99 Å
F ×2 at 0.9209 0.6786 0.2193; neighbours 1 V at 1.86 Å, 2 Li at 1.98–2.12 Å
F ×2 at 0.2665 0.5182 0.4985; neighbours 3 V at 2.00–2.14 Å
Volume 128.5 Å³ per formula unit, formation energy -3236 kJ/mol